Crystal structure (calculated, ±1.2 kcal/mol per atom)

Mg8Ce5Ge8
Space group C2/m (No. 12), 42 atoms in the conventional cell
Cell: a = 16.501 Å, b = 4.483 Å, c = 13.225 Å, β = 92.30 °
Ce ×4 at 0.3956 0.5000 0.2504; neighbours 6 Ge at 3.04–3.26 Å, 7 Mg at 3.54–3.73 Å, 6 Ce at 4.03–4.48 Å
Ce ×4 at 0.4046 0.5000 0.5640; neighbours 8 Ge at 3.13–3.92 Å, 6 Mg at 3.29–3.45 Å, 5 Ce at 3.63–4.48 Å
Ce ×2 at 0.0000 0.5000 0.0000; neighbours 6 Ge at 3.07–3.12 Å, 6 Mg at 3.47–3.72 Å, 6 Ce at 4.41–4.48 Å
Mg ×4 at 0.3201 0.5000 0.9963; neighbours 4 Ge at 2.70–2.92 Å, 3 Mg at 3.00–3.23 Å, 3 Ce at 3.54–3.72 Å
Mg ×4 at 0.2846 0.5000 0.7718; neighbours 4 Ge at 2.63–2.86 Å, 4 Mg at 2.98–3.28 Å, 3 Ce at 3.45–3.73 Å
Mg ×4 at 0.1998 0.5000 0.5686; neighbours 4 Ge at 2.71–2.77 Å, 3 Mg at 2.98–3.36 Å, 5 Ce at 3.29–3.68 Å
Mg ×4 at 0.4278 0.0000 0.7497; neighbours 4 Ge at 2.62–2.85 Å, 2 Mg at 3.28 Å, 5 Ce at 3.34–3.68 Å
Ge ×4 at 0.4393 0.5000 0.8512; neighbours 4 Mg at 2.62–2.80 Å, 4 Ce at 3.08–3.82 Å
Ge ×4 at 0.2235 0.5000 0.3627; neighbours 6 Mg at 2.71–2.86 Å, 4 Ce at 3.26–3.92 Å
Ge ×4 at 0.1611 0.5000 0.8910; neighbours 4 Mg at 2.63–2.92 Å, 3 Ce at 3.04–3.07 Å
Ge ×4 at 0.0363 0.5000 0.5893; neighbours 1 Ge at 2.60 Å, 2 Mg at 2.72–2.83 Å, 6 Ce at 3.13–3.25 Å
Volume 488.7 Å³ per formula unit, formation energy -318 kcal/mol